Crystal structure (calculated, machine-learned potential, ±0.03 eV per atom)

### CuIn2Se3I
Space group Cm (No. 8), 14 atoms in the conventional cell
Cell: a = 13.616 Å, b = 4.081 Å, c = 7.114 Å, β = 99.98 °
In ×2; neighbours 3 Se at 2.56–2.60 Å, 1 I at 2.71 Å
In ×2; neighbours 4 Se at 2.56–2.63 Å
Cu ×2; neighbours 3 Se at 2.41–2.43 Å, 1 I at 2.65 Å
Se ×2; neighbours 3 In at 2.60–2.63 Å
Se ×2; neighbours 1 Cu at 2.41 Å, 2 In at 2.56 Å
Se ×2; neighbours 2 Cu at 2.43 Å, 2 In at 2.56–2.60 Å
I ×2; neighbours 1 Cu at 2.65 Å, 1 In at 2.71 Å
Volume 194.7 Å³ per formula unit, formation energy −4.22 eV per formula unit